# Crystal structures (computed, ±1.2 kcal/mol per atom)

MoN
Space group Ima2 (No. 46), 8 atoms in the conventional cell
Cell: a = 3.114 Å, b = 7.882 Å, c = 6.262 Å
Mo ×4 at 0.2500 0.3653 0.9920; neighbours 2 N at 1.77–1.90 Å, 2 Mo at 2.63 Å
N ×4 at 0.2500 0.2887 0.2575; neighbours 2 Mo at 1.77–1.90 Å
Volume 38.4 Å³ per formula unit, formation energy 32 kcal/mol

MoN
Space group P2_1/m (No. 11), 4 atoms in the conventional cell
Cell: a = 3.273 Å, b = 2.874 Å, c = 4.265 Å, β = 94.78 °
Mo ×2 at 0.6851 0.2500 0.2190; neighbours 6 N at 2.12–2.24 Å, 4 Mo at 2.58–2.87 Å
N ×2 at 0.7899 0.2500 0.7353; neighbours 6 Mo at 2.12–2.24 Å
Volume 20.0 Å³ per formula unit, formation energy -13 kcal/mol

MoN
Space group P2_1/c (No. 14), 16 atoms in the conventional cell
Cell: a = 5.700 Å, b = 5.606 Å, c = 5.734 Å, β = 119.74 °
Mo ×4 at 0.9983 0.9992 0.2280; neighbours 6 N at 2.15–2.18 Å, 5 Mo at 2.62–2.81 Å
Mo ×4 at 0.5206 0.4986 0.2709; neighbours 6 N at 2.13–2.22 Å, 5 Mo at 2.68–2.81 Å
N ×4 at 0.3332 0.2574 0.9171; neighbours 6 Mo at 2.13–2.22 Å
N ×4 at 0.1664 0.7700 0.5824; neighbours 6 Mo at 2.16–2.18 Å
Volume 19.9 Å³ per formula unit, formation energy -20 kcal/mol

Mo15N16
Space group Cm (No. 8), 124 atoms in the conventional cell
Cell: a = 11.098 Å, b = 11.378 Å, c = 9.916 Å, β = 90.06 °
Mo ×4 at 0.8699 0.8805 0.0113; neighbours 6 N at 2.12–2.19 Å, 5 Mo at 2.65–2.79 Å
Mo ×4 at 0.8712 0.8697 0.5102; neighbours 6 N at 2.13–2.20 Å, 5 Mo at 2.64–2.79 Å
Mo ×4 at 0.8704 0.7512 0.2402; neighbours 6 N at 2.11–2.22 Å, 6 Mo at 2.70–2.86 Å
Mo ×4 at 0.8697 0.7489 0.7372; neighbours 6 N at 2.14–2.19 Å, 6 Mo at 2.63–2.86 Å
Mo ×4 at 0.6210 0.1184 0.4923; neighbours 6 N at 2.11–2.20 Å, 5 Mo at 2.65–2.79 Å
Mo ×4 at 0.8706 0.6276 0.5116; neighbours 6 N at 2.12–2.19 Å, 5 Mo at 2.63–2.79 Å
Mo ×4 at 0.8713 0.6201 0.0089; neighbours 6 N at 2.13–2.20 Å, 5 Mo at 2.64–2.79 Å
Mo ×4 at 0.1210 0.6319 0.9891; neighbours 6 N at 2.09–2.21 Å, 4 Mo at 2.63–2.78 Å
Mo ×2 at 0.8817 0.5000 0.7441; neighbours 6 N at 2.06–2.28 Å, 4 Mo at 2.73–2.84 Å
Mo ×2 at 0.6198 0.0000 0.2620; neighbours 6 N at 2.15–2.18 Å, 5 Mo at 2.65–2.89 Å
Mo ×2 at 0.8603 0.5000 0.2369; neighbours 6 N at 2.09–2.23 Å, 5 Mo at 2.64–2.89 Å
Mo ×4 at 0.6196 0.7497 0.7619; neighbours 6 N at 2.12–2.17 Å, 5 Mo at 2.63–2.84 Å
Mo ×4 at 0.6203 0.7504 0.2595; neighbours 6 N at 2.11–2.20 Å, 5 Mo at 2.73–2.84 Å
Mo ×4 at 0.6211 0.6169 0.4882; neighbours 6 N at 2.09–2.20 Å, 4 Mo at 2.66–2.79 Å
Mo ×4 at 0.6205 0.6287 0.9924; neighbours 6 N at 2.13–2.18 Å, 5 Mo at 2.67–2.79 Å
Mo ×2 at 0.8587 0.0000 0.7392; neighbours 6 N at 2.09–2.22 Å, 4 Mo at 2.71–2.86 Å
Mo ×2 at 0.8811 0.0000 0.2403; neighbours 6 N at 2.09–2.24 Å, 4 Mo at 2.65–2.83 Å
Mo ×2 at 0.6192 0.5000 0.7601; neighbours 6 N at 2.12–2.21 Å, 4 Mo at 2.73–2.84 Å
N ×2 at 0.7476 0.0000 0.9185; neighbours 5 Mo at 2.13–2.17 Å
N ×4 at 0.7394 0.8726 0.6667; neighbours 5 Mo at 2.09–2.17 Å
N ×4 at 0.7400 0.8764 0.1674; neighbours 6 Mo at 2.12–2.22 Å
N ×4 at 0.7551 0.7493 0.9159; neighbours 6 Mo at 2.14–2.18 Å
N ×4 at 0.0061 0.7498 0.5832; neighbours 6 Mo at 2.15–2.20 Å
N ×4 at 0.7483 0.7490 0.4168; neighbours 6 Mo at 2.11–2.22 Å
N ×4 at 0.7395 0.6237 0.6667; neighbours 6 Mo at 2.12–2.25 Å
N ×4 at 0.7409 0.6276 0.1659; neighbours 5 Mo at 2.09–2.18 Å
N ×4 at 0.9879 0.6250 0.3343; neighbours 6 Mo at 2.15–2.23 Å
N ×4 at 0.9933 0.6249 0.8338; neighbours 5 Mo at 2.08–2.20 Å
N ×2 at 0.9984 0.5000 0.5820; neighbours 5 Mo at 2.06–2.15 Å
N ×2 at 0.7546 0.5000 0.4150; neighbours 5 Mo at 2.12–2.16 Å
N ×2 at 0.7481 0.5000 0.9181; neighbours 6 Mo at 2.12–2.28 Å
N ×2 at 0.5056 0.0000 0.0833; neighbours 6 Mo at 2.15–2.22 Å
N ×4 at 0.4990 0.7497 0.0839; neighbours 6 Mo at 2.11–2.20 Å
N ×4 at 0.4923 0.6246 0.3343; neighbours 5 Mo at 2.09–2.20 Å
N ×4 at 0.4868 0.6253 0.8340; neighbours 6 Mo at 2.16–2.22 Å
N ×2 at 0.9969 0.0000 0.5837; neighbours 6 Mo at 2.14–2.21 Å
N ×2 at 0.7560 0.0000 0.4170; neighbours 6 Mo at 2.15–2.24 Å
N ×2 at 0.5031 0.5000 0.0802; neighbours 5 Mo at 2.09–2.14 Å
Volume 313.0 Å³ per formula unit, formation energy -287 kcal/mol